## Polymorphs of Na3MgTi2P2O10F (computed, from a machine-learned potential, ±12 kJ/mol)

1) P1, 220.1 Å³ per formula unit, relative energy 0.0 kJ/mol; a = 6.564 Å, b = 6.571 Å, c = 6.674 Å, α = 116.2 °, β = 117.2 °, γ = 91.6 °
   Na: 5 to 6 O at 2.28–2.74 Å, 1 F at 2.46–2.53 Å
   Mg: 4 O at 2.02–2.10 Å
   Ti: 5 O at 1.77–2.18 Å, 1 F at 2.12 Å
   P: 4 O at 1.52–1.56 Å
   O: 0 to 1 P at 1.52–1.56 Å, 1 Ti at 1.77–2.18 Å, 1 to 3 Na at 2.28–2.74 Å, 0 to 1 Mg at 2.02–2.10 Å
   F: 2 Ti at 2.12 Å, 3 Na at 2.46–2.53 Å
2) Fmm2, 217.0 Å³ per formula unit, relative energy 3.1 kJ/mol; a = 9.310 Å, b = 10.145 Å, c = 9.190 Å
   Na: 6 O at 2.35–2.91 Å, 1 F at 2.50–2.57 Å
   Mg: 6 O at 2.11–2.37 Å, 1 F at 2.28 Å
   Ti: 5 O at 1.76–2.14 Å, 1 F at 2.12 Å
   P: 4 O at 1.53–1.54 Å
   O: 0 to 1 P at 1.53–1.54 Å, 1 Ti at 1.76–2.14 Å, 0 to 1 Mg at 2.11–2.37 Å, 1 to 3 Na at 2.35–2.91 Å
   F: 2 Ti at 2.12 Å, 1 Mg at 2.28 Å, 3 Na at 2.50–2.57 Å

* * *

## Reaction energies between solids at 0 K

TiF4 + CaF2 → CaTiF6   -0.45 ± 0.06 eV
AuF3 + BrF3 → AuBrF6   -0.15 ± 0.06 eV
As2O5 + 3 BaO → Ba3As2O8   -8.01 ± 0.2 eV
7 Ge3N4 + Sr3N2 → 3 SrGe7N10   -1.93 ± 1.4 eV
3 P2O5 + Tb2O3 → 2 TbP3O9   -6.97 ± 0.4 eV
2 FeS + Ce2S3 → Ce2Fe2S5   0.00 ± 0.2 eV
UN2 + Ca3N2 → Ca3UN4   -2.68 ± 0.3 eV
2 La2O3 + 3 CoO → Co3La4O9   0.20 ± 0.3 eV
Re2O7 + MgO → MgRe2O8   -1.55 ± 0.18 eV
5 MnO + CrO3 → Mn5CrO8   -3.61 ± 0.2 eV

* * *

## Coordination of Ti by F alone, 247 crystal sites

5: share 9%. 6: share 87%. 7: share 2%. 8: share 2%.

* * *

## Lowest-energy products of mixtures of solids, 0 K

3 TiF4 + 3 Pu → 2 Ti + 3 PuF3 + TiF3   -270 ± 8 kcal/mol
5 RuO2 + 4 Nb → 5 Ru + 2 Nb2O5   -546 ± 9 kcal/mol
As2S3 + BeS: no products of lower energy found
Ta3N5 + TbN: no products of lower energy found

* * *

TiF4 + XeF6: no products of lower energy found
RuF4 + MnF4 = MnF3 + RuF5   -0.62 ± 0.07 eV
HfF4 + 2 Eu = Hf + 2 EuF2   -4.87 ± 0.14 eV
ErF3 + Tl: no products of lower energy found
BaBr2 + SnBr2: no products of lower energy found
Cs2Te + Ru: no products of lower energy found
ZnTe + OsTe2: no products of lower energy found
BeBr2 + Fe: no products of lower energy found

* * *

## Bond lengths by coordination number

{"bond": "Ti(II)–F", "neighbours": "6", "average length, median (Å)": "2.12", "average length, middle 80% (Å)": "2.08–2.17", "crystals": "8", "example": "ZrTiF6"}
{"bond": "Ti(II)–F", "neighbours": "8", "average length, median (Å)": "2.21", "average length, middle 80% (Å)": "2.20–2.25", "crystals": "4", "example": "MgTiF4"}